# Crystal structures of Ho2Zn17 (calculated, machine-learned potential, ±7 meV/atom)

1) R-3m, 299.1 Å³ per formula unit, energy above the lowest 0 meV/atom
   Ho: 19 Zn at 3.07–3.42 Å, 1 Ho at 4.32 Å
   Zn: 9 Zn at 2.53–2.85 Å, 3 Ho at 3.18–3.42 Å
   Zn: 13 Zn at 2.61–2.96 Å, 1 Ho at 3.07 Å
   Zn: 10 Zn at 2.57–2.71 Å, 2 Ho at 3.38 Å
   Zn: 10 Zn at 2.57–2.96 Å, 2 Ho at 3.13 Å
2) P6_3/mmc, 299.1 Å³ per formula unit, energy above the lowest 0 meV/atom
   Ho: 18 Zn at 3.11–3.44 Å, 2 Ho at 4.35 Å
   Ho: 20 Zn at 3.05–3.37 Å
   Zn: 13 Zn at 2.60–2.96 Å, 1 Ho at 3.05 Å
   Zn: 10 Zn at 2.58–2.72 Å, 2 Ho at 3.37 Å
   Zn: 10 Zn at 2.58–2.96 Å, 2 Ho at 3.11–3.16 Å
   Zn: 9 Zn at 2.53–2.85 Å, 3 Ho at 3.20–3.44 Å

* * *

# Crystal structures of Ho3Cu4Sn4 (±1.7 kcal/mol)

1) C2/m, 219.5 Å³ per formula unit, relative energy 0.0 kcal/mol; a = 16.026 Å, b = 4.398 Å, c = 6.884 Å, β = 115.2 °
   Ho (0.000, 0.000, 0.000): 6 Sn at 3.01–3.13 Å, 8 Cu at 3.51–3.61 Å, 6 Ho at 3.90–4.40 Å
   Ho (0.869, 0.000, 0.364): 6 Cu at 3.10–3.19 Å, 8 Sn at 3.12–3.72 Å, 5 Ho at 3.81–4.40 Å
   Cu (0.667, 0.000, 0.981): 4 Sn at 2.59–2.71 Å, 1 Cu at 2.60 Å, 5 Ho at 3.10–3.51 Å
   Cu (0.675, 0.000, 0.366): 4 Sn at 2.59–2.69 Å, 3 Cu at 2.60–3.20 Å, 5 Ho at 3.11–3.61 Å
   Sn (0.784, 0.000, 0.790): 6 Cu at 2.63–2.71 Å, 5 Ho at 3.12–3.72 Å
   Sn (0.997, 0.500, 0.699): 2 Cu at 2.59 Å, 1 Sn at 2.78 Å, 6 Ho at 3.01–3.24 Å

2) Immm, 219.5 Å³ per formula unit, relative energy 0.0 kcal/mol; a = 4.399 Å, b = 6.884 Å, c = 14.500 Å
   Ho (0.000, 0.500, 0.000): 6 Sn at 3.01–3.13 Å, 8 Cu at 3.56 Å, 6 Ho at 3.93–4.40 Å
   Ho (0.000, 0.000, 0.869): 8 Sn at 3.12–3.65 Å, 6 Cu at 3.12–3.15 Å, 5 Ho at 3.81–4.40 Å
   Cu (0.500, 0.311, 0.829): 4 Sn at 2.59–2.70 Å, 3 Cu at 2.60–3.29 Å, 5 Ho at 3.12–3.56 Å
   Sn (0.500, 0.000, 0.716): 6 Cu at 2.64–2.70 Å, 5 Ho at 3.12–3.65 Å
   Sn (0.000, 0.702, 0.500): 2 Cu at 2.59 Å, 1 Sn at 2.78 Å, 6 Ho at 3.01–3.23 Å

* * *

# Crystal structures of Ho3In (±3 kJ/mol)

1) Pm-3m, 107.8 Å³ per formula unit, relative energy 0.0 kJ/mol
   Ho: 4 In at 3.36 Å, 14 Ho at 3.36–4.76 Å
   In: 12 Ho at 3.36 Å
2) P6_3/mmc, 108.3 Å³ per formula unit, relative energy 1.0 kJ/mol
   Ho: 12 Ho at 3.31–4.73 Å, 4 In at 3.34–3.38 Å
   In: 12 Ho at 3.34–3.38 Å

* * *

# Crystal structures of Ho3Mn3Ga2Ge (±7 meV/atom)

A) P-6, 178.7 Å³ per formula unit, relative energy 0 meV/atom; a = 7.012 Å, c = 4.196 Å
   Ho (0.421, 0.421, 0.500): 3 Ga at 2.95–2.97 Å, 2 Ge at 2.97 Å, 6 Mn at 3.18–3.32 Å, 6 Ho at 3.63–4.20 Å
   Mn (0.763, 0.761, 0.000): 3 Ga at 2.68–2.74 Å, 1 Ge at 2.73 Å, 2 Mn at 2.89 Å, 6 Ho at 3.18–3.32 Å
   Ga (0.333, 0.667, 0.000): 3 Mn at 2.74 Å, 6 Ho at 2.97 Å
   Ga (0.000, 0.000, 0.500): 6 Mn at 2.68 Å, 3 Ho at 2.95 Å
   Ge (0.667, 0.333, 0.000): 3 Mn at 2.73 Å, 6 Ho at 2.97 Å

B) P-62m, 180.0 Å³ per formula unit, relative energy 44 meV/atom; a = 7.092 Å, c = 4.131 Å
   Ho (0.415, 0.000, 0.000): 1 Ge at 2.94 Å, 4 Ga at 2.97 Å, 6 Mn at 3.20–3.29 Å, 6 Ho at 3.70–4.13 Å
   Mn (0.760, 0.000, 0.500): 2 Ge at 2.68 Å, 2 Ga at 2.76 Å, 2 Mn at 2.95 Å, 6 Ho at 3.20–3.29 Å
   Ga (0.333, 0.667, 0.500): 3 Mn at 2.76 Å, 6 Ho at 2.97 Å
   Ge (0.000, 0.000, 0.000): 6 Mn at 2.68 Å, 3 Ho at 2.94 Å